# Crystal structures (computed, ±0.7 kcal/mol per atom)

### AgNbF6
Space group P4_2/mcm (No. 132), 16 atoms in the conventional cell
Cell: a = 4.987 Å, c = 9.341 Å
Nb ×2 at 0.5000 0.5000 0.5000; neighbours 6 F at 1.89 Å
Ag ×2 at 0.0000 0.0000 0.2500; neighbours 4 F at 2.40 Å
F ×8 at 0.6911 0.3089 0.3580; neighbours 1 Nb at 1.89 Å, 1 Ag at 2.40 Å
F ×4 at 0.7686 0.2314 0.0000; neighbours 1 Nb at 1.89 Å
Volume 116.2 Å³ per formula unit, formation energy -503 kcal/mol

### AgNiF3
Space group Pm-3m (No. 221), 5 atoms in the conventional cell
Cell: a = 3.936 Å
Ni ×1 at 0.5000 0.5000 0.5000; neighbours 6 F at 1.97 Å
Ag ×1 at 0.0000 0.0000 0.0000
F ×3 at 0.0000 0.5000 0.5000; neighbours 2 Ni at 1.97 Å
Volume 61.0 Å³ per formula unit, formation energy -207 kcal/mol

### AgNiF3
Space group P2/m (No. 10), 5 atoms in the conventional cell
Cell: a = 3.035 Å, b = 3.925 Å, c = 5.267 Å, β = 104.29 °
Ni ×1 at 0.0000 0.0000 0.0000; neighbours 6 F at 1.96–2.02 Å
Ag ×1 at 0.5000 0.5000 0.5000; neighbours 4 F at 2.41 Å
F ×1 at 0.0000 0.5000 0.0000; neighbours 2 Ni at 1.96 Å
F ×2 at 0.3870 0.0000 0.7408; neighbours 2 Ni at 2.01 Å, 2 Ag at 2.41 Å
Volume 60.8 Å³ per formula unit, formation energy -205 kcal/mol

### AgPO2F2
Space group C2/c (No. 15), 96 atoms in the conventional cell
Cell: a = 11.288 Å, b = 24.051 Å, c = 6.127 Å, β = 115.52 °
Ag ×8 at 0.4139 0.5615 0.9263; neighbours 5 O at 2.30–2.52 Å
Ag ×8 at 0.3405 0.6891 0.1262; neighbours 5 O at 2.35–2.53 Å
P ×8 at 0.2587 0.5667 0.3042; neighbours 2 O at 1.48–1.49 Å, 2 F at 1.53 Å
P ×4 at 0.5000 0.8169 0.2500; neighbours 2 O at 1.48 Å, 2 F at 1.54 Å
P ×4 at 0.0000 0.8088 0.2500; neighbours 2 O at 1.48 Å, 2 F at 1.54 Å
O ×8 at 0.4959 0.6601 0.9558; neighbours 1 P at 1.48 Å, 3 Ag at 2.50–2.53 Å
O ×8 at 0.3756 0.7855 0.1330; neighbours 1 P at 1.48 Å, 2 Ag at 2.35 Å
O ×8 at 0.3646 0.5365 0.5082; neighbours 1 P at 1.49 Å, 3 Ag at 2.43–2.52 Å
O ×8 at 0.2862 0.5916 0.1101; neighbours 1 P at 1.48 Å, 2 Ag at 2.30–2.42 Å
F ×8 at 0.4903 0.8584 0.4326; neighbours 1 P at 1.54 Å
F ×8 at 0.2047 0.6121 0.4138; neighbours 1 P at 1.54 Å
F ×8 at 0.1386 0.5285 0.1937; neighbours 1 P at 1.53 Å
F ×8 at 0.1151 0.7673 0.3491; neighbours 1 P at 1.54 Å
Volume 93.8 Å³ per formula unit, formation energy -294 kcal/mol

### Ag3S4O12F4
Space group P2_1/c (No. 14), 92 atoms in the conventional cell
Cell: a = 5.342 Å, b = 12.900 Å, c = 19.264 Å, β = 101.71 °
Ag ×4 at 0.3070 0.9306 0.0507; neighbours 7 O at 2.43–2.72 Å
Ag ×4 at 0.2448 0.8594 0.5564; neighbours 6 O at 2.42–2.75 Å
Ag ×4 at 0.5307 0.4815 0.7613; neighbours 6 O at 2.10–2.61 Å
S ×4 at 0.4595 0.2260 0.7760; neighbours 3 O at 1.42–1.45 Å, 1 F at 1.55 Å
S ×4 at 0.8844 0.4682 0.6493; neighbours 3 O at 1.43–1.47 Å, 1 F at 1.55 Å
S ×4 at 0.8217 0.0043 0.6164; neighbours 3 O at 1.42–1.47 Å, 1 F at 1.55 Å
S ×4 at 0.7317 0.7201 0.4913; neighbours 3 O at 1.43 Å, 1 F at 1.56 Å
O ×4 at 0.4865 0.3218 0.7391; neighbours 1 S at 1.45 Å, 1 Ag at 2.11 Å
O ×4 at 0.6361 0.2089 0.8410; neighbours 1 S at 1.42 Å, 2 Ag at 2.72–2.75 Å
O ×4 at 0.4255 0.1422 0.7245; neighbours 1 S at 1.45 Å, 1 Ag at 2.10 Å
O ×4 at 0.6240 0.4937 0.6582; neighbours 1 S at 1.47 Å, 2 Ag at 2.15–2.59 Å
O ×4 at 0.9221 0.4939 0.5800; neighbours 1 S at 1.43 Å, 2 Ag at 2.44–2.69 Å
O ×4 at 0.0753 0.5010 0.7081; neighbours 1 S at 1.43 Å, 1 Ag at 2.45 Å
O ×4 at 0.5873 0.9704 0.6384; neighbours 1 S at 1.47 Å, 2 Ag at 2.16–2.59 Å
O ×4 at 0.7847 0.0213 0.5421; neighbours 1 S at 1.42 Å, 1 Ag at 2.42 Å
O ×4 at 0.0450 0.9454 0.6476; neighbours 1 S at 1.44 Å, 2 Ag at 2.49–2.61 Å
O ×4 at 0.6468 0.7832 0.5433; neighbours 1 S at 1.43 Å, 1 Ag at 2.42 Å
O ×4 at 0.5957 0.6236 0.4752; neighbours 1 S at 1.44 Å, 2 Ag at 2.43–2.61 Å
O ×4 at 0.0067 0.7115 0.5012; neighbours 1 S at 1.45 Å, 2 Ag at 2.42–2.49 Å
F ×4 at 0.1945 0.2355 0.7961; neighbours 1 S at 1.55 Å
F ×4 at 0.8894 0.3485 0.6523; neighbours 1 S at 1.55 Å
F ×4 at 0.8692 0.1129 0.6511; neighbours 1 S at 1.55 Å
F ×4 at 0.6575 0.7829 0.4211; neighbours 1 S at 1.56 Å
Volume 325.0 Å³ per formula unit, formation energy -721 kcal/mol

### AgSbSO2F6
Space group P2_1/c (No. 14), 44 atoms in the conventional cell
Cell: a = 7.494 Å, b = 8.074 Å, c = 13.230 Å, β = 123.45 °
Ag ×4 at 0.2048 0.2609 0.9648; neighbours 4 F at 2.47–2.54 Å, 2 O at 2.56 Å
Sb ×4 at 0.8685 0.2379 0.1251; neighbours 6 F at 1.88 Å
S ×4 at 0.4988 0.4290 0.2740; neighbours 2 O at 1.44 Å
O ×4 at 0.3678 0.4582 0.1457; neighbours 1 S at 1.44 Å, 1 Ag at 2.56 Å
O ×4 at 0.5816 0.5736 0.3494; neighbours 1 S at 1.44 Å, 1 Ag at 2.56 Å
F ×4 at 0.5789 0.2807 0.0074; neighbours 1 Sb at 1.88 Å, 1 Ag at 2.54 Å
F ×4 at 0.1569 0.1961 0.2458; neighbours 1 Sb at 1.88 Å
F ×4 at 0.9350 0.4604 0.1192; neighbours 1 Sb at 1.88 Å, 1 Ag at 2.47 Å
F ×4 at 0.8257 0.2851 0.2495; neighbours 1 Sb at 1.88 Å
F ×4 at 0.7978 0.0144 0.1252; neighbours 1 Sb at 1.88 Å, 1 Ag at 2.52 Å
F ×4 at 0.9206 0.1885 0.0046; neighbours 1 Sb at 1.88 Å, 1 Ag at 2.53 Å
Volume 167.0 Å³ per formula unit, formation energy -485 kcal/mol